Mixtures of solids and their lowest-energy products at 0 K (computed, from a machine-learned potential)

MnTe + ZrTe2: no products of lower energy found
TlBr + YBr3: no products of lower energy found
2 HF + Ni ⟶ H2 + NiF2   -0.30 ± 0.3 eV
BeF2 + PdF2: no products of lower energy found
Rb2Te + Er2Te3: no products of lower energy found
2 AsCl3 + 3 Ba ⟶ 2 As + 3 BaCl2   -20.14 ± 0.2 eV
MoTe2 + 4 K ⟶ Mo + 2 K2Te   -6.09 ± 0.3 eV
GeBr4 + RhBr3: no products of lower energy found
NaI + HoI3: no products of lower energy found
Li2S + Gd2S3 ⟶ 2 LiGdS2   -0.09 ± 0.18 eV

---

Relaxed crystal structures (±0.03 eV/atom)

### Mn6Te5O16
Space group Pnma (No. 62), 108 atoms in the conventional cell
Cell: a = 11.305 Å, b = 10.501 Å, c = 13.130 Å
Mn ×8 at 0.7499 0.0725 0.5114; neighbours 6 O at 2.11–2.28 Å
Mn ×8 at 0.7526 0.0908 0.7716; neighbours 5 O at 2.08–2.17 Å
Mn ×8 at 0.5149 0.5757 0.6077; neighbours 6 O at 2.10–2.23 Å
Te ×4 at 0.7003 0.2500 0.3146; neighbours 4 O at 1.90–2.04 Å
Te ×4 at 0.5354 0.2500 0.6395; neighbours 3 O at 1.86–1.89 Å
Te ×4 at 0.7206 0.2500 0.0084; neighbours 3 O at 1.87 Å
Te ×8 at 0.5046 0.0371 0.1351; neighbours 3 O at 1.87–1.89 Å
O ×8 at 0.8695 0.0773 0.6433; neighbours 1 Te at 1.87 Å, 2 Mn at 2.14–2.20 Å
O ×8 at 0.8243 0.5626 0.8499; neighbours 1 Te at 2.04 Å, 3 Mn at 2.08–2.28 Å
O ×4 at 0.2827 0.2500 0.0589; neighbours 1 Te at 1.90 Å, 2 Mn at 2.11 Å
O ×4 at 0.7780 0.2500 0.8738; neighbours 1 Te at 1.88 Å, 2 Mn at 2.16 Å
O ×8 at 0.5569 0.1154 0.5457; neighbours 1 Te at 1.89 Å, 3 Mn at 2.21–2.27 Å
O ×4 at 0.6930 0.2500 0.6791; neighbours 1 Te at 1.86 Å, 2 Mn at 2.17 Å
O ×8 at 0.6015 0.0453 0.9520; neighbours 1 Te at 1.87 Å, 1 Mn at 2.23 Å
O ×8 at 0.5760 0.0179 0.7465; neighbours 1 Te at 1.89 Å, 2 Mn at 2.16–2.18 Å
O ×8 at 0.6873 0.6143 0.5555; neighbours 1 Te at 1.87 Å, 2 Mn at 2.10–2.16 Å
O ×4 at 0.5322 0.2500 0.3253; neighbours 1 Te at 1.91 Å, 2 Mn at 2.10 Å
Volume 389.7 Å³ per formula unit, formation energy -1.642 eV/atom

---

### Mn2Te3O8
Space group C2/c (No. 15), 52 atoms in the conventional cell
Cell: a = 12.822 Å, b = 5.368 Å, c = 11.821 Å, β = 98.03 °
Mn ×8 at 0.7295 0.6978 0.8518; neighbours 6 O at 2.09–2.35 Å
Te ×8 at 0.6371 0.6865 0.5576; neighbours 4 O at 1.87–2.38 Å
Te ×4 at 0.0000 0.8572 0.7500; neighbours 4 O at 1.86–2.09 Å
O ×8 at 0.6957 0.8598 0.6880; neighbours 1 Te at 1.87 Å, 2 Mn at 2.11–2.14 Å
O ×8 at 0.7608 0.5154 0.5273; neighbours 2 Te at 1.91–2.38 Å, 2 Mn at 2.22–2.35 Å
O ×8 at 0.8847 0.8847 0.8585; neighbours 2 Te at 1.94–2.09 Å, 1 Mn at 2.22 Å
O ×8 at 0.5756 0.4267 0.3539; neighbours 1 Te at 1.86 Å, 1 Mn at 2.09 Å
Volume 201.4 Å³ per formula unit, formation energy -1.509 eV/atom

---

### Mn3TeO6
Space group R3 (No. 146), 30 atoms in the conventional cell
Cell: a = 5.335 Å, c = 13.988 Å
Mn ×3 at 0.3333 0.6667 0.0346; neighbours 6 O at 2.12–2.32 Å
Mn ×3 at 0.6667 0.3333 0.1933; neighbours 6 O at 2.09–2.30 Å
Mn ×3 at 0.3333 0.6667 0.3088; neighbours 6 O at 2.10–2.28 Å
Te ×3 at 0.0000 0.0000 0.1544; neighbours 6 O at 1.91–1.94 Å
O ×9 at 0.9614 0.6755 0.0836; neighbours 1 Te at 1.91 Å, 3 Mn at 2.12–2.30 Å
O ×9 at 0.2755 0.9862 0.2416; neighbours 1 Te at 1.94 Å, 3 Mn at 2.09–2.32 Å
Volume 114.9 Å³ per formula unit, formation energy -1.818 eV/atom
Same arrangement of atoms: Fe3TiO6, Li3RhF6, Ni3TeO6, Li3MoF6

---

### Mn5Te3O18
Space group P-1 (No. 2), 52 atoms in the conventional cell
Cell: a = 8.161 Å, b = 8.226 Å, c = 10.166 Å, α = 82.22 °, β = 83.71 °, γ = 62.63 °
Mn ×2 at 0.9932 0.6931 0.7721; neighbours 6 O at 1.83–2.05 Å
Mn ×2 at 0.6912 0.9843 0.2684; neighbours 6 O at 1.83–2.05 Å
Mn ×2 at 0.4727 0.8316 0.4644; neighbours 6 O at 1.86–2.29 Å
Mn ×2 at 0.8317 0.4837 0.9687; neighbours 6 O at 1.81–2.02 Å
Mn ×2 at 0.8234 0.1809 0.7500; neighbours 6 O at 1.88–2.13 Å
Te ×2 at 0.3412 0.3405 0.7856; neighbours 6 O at 1.87–2.11 Å
Te ×1 at 0.0000 0.0000 0.5000; neighbours 6 O at 1.87–1.99 Å
Te ×1 at 0.0000 0.0000 0.0000; neighbours 6 O at 1.86–2.01 Å
Te ×2 at 0.3447 0.3249 0.2792; neighbours 6 O at 1.86–2.01 Å
O ×2 at 0.3753 0.1050 0.8643; neighbours 1 Mn at 1.86 Å, 1 Te at 1.90 Å
O ×2 at 0.0648 0.7547 0.9388; neighbours 2 Mn at 1.90–2.05 Å, 1 Te at 2.01 Å
O ×2 at 0.2562 0.5613 0.1769; neighbours 2 Mn at 1.86–2.13 Å, 1 Te at 1.93 Å
O ×2 at 0.0729 0.0808 0.3234; neighbours 2 Mn at 1.84–2.13 Å, 1 Te at 1.96 Å
O ×2 at 0.2419 0.9475 0.5658; neighbours 2 Mn at 1.93–2.05 Å, 1 Te at 1.99 Å
O ×2 at 0.9261 0.9193 0.1772; neighbours 2 Mn at 1.90–2.01 Å, 1 Te at 1.96 Å
O ×2 at 0.4215 0.3849 0.4234; neighbours 1 Te at 1.86 Å, 1 Mn at 1.86 Å
O ×2 at 0.7732 0.0964 0.9235; neighbours 1 Te at 1.86 Å, 1 Mn at 1.88 Å
O ×2 at 0.7207 0.7507 0.3613; neighbours 2 Mn at 1.94–2.03 Å, 1 Te at 1.97 Å
O ×2 at 0.2293 0.5823 0.6998; neighbours 1 Mn at 1.83 Å, 1 Te at 1.89 Å
O ×2 at 0.0779 0.4551 0.8844; neighbours 3 Mn at 1.95–2.02 Å, 1 Te at 2.11 Å
O ×2 at 0.4172 0.7783 0.8088; neighbours 1 Mn at 1.83 Å, 1 Te at 1.90 Å
O ×2 at 0.5480 0.9351 0.6358; neighbours 3 Mn at 1.94–2.29 Å, 1 Te at 2.01 Å
O ×2 at 0.4266 0.7309 0.3025; neighbours 1 Te at 1.87 Å, 2 Mn at 1.94–2.08 Å
O ×2 at 0.1030 0.3755 0.3530; neighbours 1 Mn at 1.84 Å, 1 Te at 1.91 Å
O ×2 at 0.8950 0.2263 0.5725; neighbours 1 Te at 1.87 Å, 1 Mn at 1.88 Å
O ×2 at 0.3886 0.4202 0.9380; neighbours 1 Mn at 1.81 Å, 1 Te at 1.90 Å
O ×2 at 0.7613 0.7248 0.8691; neighbours 2 Mn at 1.96 Å, 1 Te at 1.99 Å
Volume 299.8 Å³ per formula unit, formation energy -1.408 eV/atom

---

Crystal structures of Mn3Te (±7 meV/atom)

a) Fm-3m, 54.2 Å³ per formula unit, relative energy 105 meV/atom; a = 6.008 Å
   Mn (0.250, 0.750, 0.750): 10 Mn at 2.60–3.00 Å, 4 Te at 2.60 Å
   Mn (0.000, 0.500, 0.000): 8 Mn at 2.60 Å, 6 Te at 3.00 Å
   Te (0.500, 0.500, 0.000): 14 Mn at 2.60–3.00 Å

b) P6_3/mmc, 67.3 Å³ per formula unit, relative energy 0 meV/atom; a = 5.772 Å, c = 4.666 Å
   Mn (0.317, 0.159, 0.750): 8 Mn at 2.75–3.02 Å, 4 Te at 2.89–2.91 Å
   Te (0.667, 0.333, 0.250): 12 Mn at 2.89–2.91 Å

---

Mixtures of solids and their lowest-energy products at 0 K

MoTe2 + Dy2Te3: no products of lower energy found
YI3 + Pb: no products of lower energy found
ErN + LaN: no products of lower energy found
HgI2 + Pt: no products of lower energy found
RbF + PuF4: no products of lower energy found
5 Sb2O3 + 3 SrO ⟶ 4 Sb + 3 SrSb2O6   −329 ± 60 kJ/mol
3 ThO2 + 4 Lu ⟶ 3 Th + 2 Lu2O3   −132 ± 20 kJ/mol
ReO2 + Tl: no products of lower energy found

---

MoTe2 + TiTe2: no products of lower energy found
RuTe2 + Sb2Te3: no products of lower energy found
2 MnO2 + Co = CoMn2O4   -47 ± 3 kcal/mol
BeCl2 + Mg = Be + MgCl2   -34 ± 1.8 kcal/mol
PBr3 + 3 Cs = P + 3 CsBr   -249 ± 3 kcal/mol
HfTe2 + Tb2Te3: no products of lower energy found
GaBr3 + AlBr3: no products of lower energy found
CeI3 + Pt: no products of lower energy found

---

Crystal structures of MoTe4O5F20 (±5 kcal/mol)

A) P-1, 426.5 Å³ per formula unit, relative energy 0.0 kcal/mol; a = 9.057 Å, b = 9.859 Å, c = 10.190 Å, α = 71.6 °, β = 88.0 °, γ = 81.1 °
   Te: 5 F at 1.82–1.88 Å, 1 O at 1.84–1.88 Å
   Mo: 5 O at 1.65–1.95 Å, 1 F at 2.54 Å
   O: 0 to 1 Te at 1.84–1.88 Å, 1 Mo at 1.65–1.95 Å
   F: 1 Te at 1.82–1.88 Å, 0 to 1 Mo at 2.54 Å

B) P2_1/c, 481.7 Å³ per formula unit, relative energy 5.3 kcal/mol; a = 8.805 Å, b = 11.163 Å, c = 19.997 Å, β = 101.4 °
   Te: 5 F at 1.82–1.87 Å, 1 O at 1.83–1.87 Å
   Mo: 5 O at 1.65–1.94 Å, 1 F at 2.52 Å
   O: 0 to 1 Te at 1.83–1.87 Å, 1 Mo at 1.65–1.94 Å
   F: 1 Te at 1.82–1.87 Å, 0 to 1 Mo at 2.52 Å